## Relaxed crystal structures (computed, ±1.2 kcal/mol per atom)

### MgFe4Ti2O10
Space group Cm (No. 8), 34 atoms in the conventional cell
Cell: a = 10.243 Å, b = 3.684 Å, c = 10.200 Å, β = 93.15 °
Mg ×2 at 0.5065 0.0000 0.7844
Ti ×2 at 0.8436 0.0000 0.9517
Ti ×2 at 0.6244 0.5000 0.4193
Fe ×2 at 0.8858 0.0000 0.5495
Fe ×2 at 0.7972 0.0000 0.2435
Fe ×2 at 0.7177 0.5000 0.7323
Fe ×2 at 0.6126 0.5000 0.0623
O ×2 at 0.9571 0.0000 0.3659
O ×2 at 0.9274 0.0000 0.1127
O ×2 at 0.8320 0.5000 0.9057
O ×2 at 0.8689 0.5000 0.6277
O ×2 at 0.7038 0.0000 0.7825
O ×2 at 0.7300 0.5000 0.2573
O ×2 at 0.6835 0.0000 0.0597
O ×2 at 0.6950 0.0000 0.4285
O ×2 at 0.5857 0.5000 0.5971
O ×2 at 0.5090 0.5000 0.8637
Volume 192.1 Å³ per formula unit, formation energy -904 kcal/mol

### Co5LaH4
Space group Cmmm (No. 65), 20 atoms in the conventional cell
Cell: a = 5.430 Å, b = 8.964 Å, c = 4.017 Å
La ×2 at 0.5000 0.0000 0.0000
Co ×4 at 0.5000 0.6357 0.0000
Co ×4 at 0.7500 0.7500 0.5000
Co ×2 at 0.5000 0.5000 0.5000
H ×4 at 0.5000 0.8538 0.5000
H ×4 at 0.7500 0.7500 0.0000
Volume 97.8 Å³ per formula unit, formation energy -21 kcal/mol

### Rh2CdSn
Space group Fm-3m (No. 225), 16 atoms in the conventional cell
Cell: a = 6.343 Å
Cd ×4 at 0.0000 0.5000 0.5000
Sn ×4 at 0.0000 0.0000 0.5000
Rh ×8 at 0.2500 0.7500 0.7500
Volume 63.8 Å³ per formula unit, formation energy -41 kcal/mol

### K7LiSi8
Space group Pa-3 (No. 205), 64 atoms in the conventional cell
Cell: a = 12.384 Å
K ×24 at 0.7743 0.3110 0.5434
K ×4 at 0.5000 0.5000 0.5000
Li ×4 at 0.0000 0.0000 0.0000
Si ×24 at 0.6996 0.0676 0.4470
Si ×8 at 0.8034 0.8034 0.8034
Volume 474.8 Å³ per formula unit, formation energy -42 kcal/mol

### Ba2CeHfO6
Space group Fm-3m (No. 225), 40 atoms in the conventional cell
Cell: a = 8.582 Å
Ba ×8 at 0.2500 0.2500 0.2500
Ce ×4 at 0.0000 0.5000 0.5000
Hf ×4 at 0.5000 0.0000 0.0000
O ×24 at 0.2579 0.0000 0.0000
Volume 158.0 Å³ per formula unit, formation energy -830 kcal/mol

### LiMnF5
Space group P-1 (No. 2), 42 atoms in the conventional cell
Cell: a = 6.995 Å, b = 7.934 Å, c = 9.962 Å, α = 102.65 °, β = 95.45 °, γ = 102.50 °
Li ×2 at 0.7938 0.3417 0.3115
Li ×2 at 0.6842 0.3510 0.6546
Li ×2 at 0.1523 0.9953 0.7096
Mn ×2 at 0.8010 0.3902 0.9977
Mn ×2 at 0.7946 0.6872 0.4762
Mn ×2 at 0.6605 0.9672 0.7625
F ×2 at 0.1721 0.1044 0.5646
F ×2 at 0.0486 0.3817 0.9257
F ×2 at 0.6585 0.1572 0.9105
F ×2 at 0.6465 0.1090 0.6446
F ×2 at 0.8916 0.3095 0.1377
F ×2 at 0.9251 0.6045 0.3453
F ×2 at 0.9223 0.0337 0.7829
F ×2 at 0.0183 0.7624 0.6038
F ×2 at 0.6118 0.0978 0.2616
F ×2 at 0.7529 0.4684 0.5126
F ×2 at 0.6711 0.8371 0.8797
F ×2 at 0.6071 0.4318 0.0791
F ×2 at 0.2726 0.5461 0.1545
F ×2 at 0.4278 0.3922 0.6416
F ×2 at 0.3517 0.2299 0.3810
Volume 86.8 Å³ per formula unit, formation energy -417 kcal/mol

---

## Relaxed crystal structures (±0.05 eV per atom)

### Mg14CoNbO16
Space group Pmmm (No. 47), 32 atoms in the conventional cell
Cell: a = 4.206 Å, b = 8.470 Å, c = 8.470 Å
Mg ×1 at 0.0000 0.0000 0.5000
Mg ×1 at 0.0000 0.5000 0.5000
Mg ×2 at 0.5000 0.7637 0.0000
Mg ×2 at 0.5000 0.7524 0.5000
Mg ×2 at 0.5000 0.0000 0.7521
Mg ×2 at 0.5000 0.5000 0.7428
Mg ×4 at 0.0000 0.7569 0.7480
Nb ×1 at 0.0000 0.5000 0.0000
Co ×1 at 0.0000 0.0000 0.0000
O ×2 at 0.0000 0.0000 0.7383
O ×2 at 0.0000 0.5000 0.7414
O ×4 at 0.5000 0.7489 0.7516
O ×1 at 0.5000 0.0000 0.0000
O ×1 at 0.5000 0.5000 0.0000
O ×1 at 0.5000 0.0000 0.5000
O ×1 at 0.5000 0.5000 0.5000
O ×2 at 0.0000 0.7488 0.0000
O ×2 at 0.0000 0.7486 0.5000
Volume 301.8 Å³ per formula unit, formation energy -91.30 eV per formula unit

### MgPrRe2O8
Space group P1 (No. 1), 12 atoms in the conventional cell
Cell: a = 5.245 Å, b = 6.074 Å, c = 6.241 Å, α = 62.17 °, β = 87.75 °, γ = 83.61 °
Pr ×1 at 0.9993 0.9958 0.0023
Mg ×1 at 0.9421 0.9314 0.5372
Re ×1 at 0.5886 0.3950 0.3310
Re ×1 at 0.4042 0.5824 0.6745
O ×1 at 0.6845 0.6937 0.1508
O ×1 at 0.7750 0.1730 0.2307
O ×1 at 0.2773 0.3438 0.3232
O ×1 at 0.2007 0.7824 0.3912
O ×1 at 0.7763 0.1788 0.6306
O ×1 at 0.7158 0.6500 0.6792
O ×1 at 0.2069 0.7807 0.7960
O ×1 at 0.3091 0.2849 0.8572
Volume 174.7 Å³ per formula unit, formation energy -24.77 eV per formula unit

### Bi2XeF12
Space group P2_12_12_1 (No. 19), 60 atoms in the conventional cell
Cell: a = 7.897 Å, b = 9.517 Å, c = 13.803 Å
Bi ×4 at 0.6037 0.6014 0.5820
Bi ×4 at 0.9029 0.8363 0.7592
Xe ×4 at 0.5985 0.1048 0.5940
F ×4 at 0.4004 0.5202 0.5236
F ×4 at 0.8226 0.6972 0.6522
F ×4 at 0.5989 0.7779 0.5097
F ×4 at 0.7692 0.5224 0.4919
F ×4 at 0.0782 0.7012 0.7953
F ×4 at 0.9481 0.9770 0.8585
F ×4 at 0.7345 0.7450 0.8409
F ×4 at 0.0450 0.9218 0.6611
F ×4 at 0.7053 0.9537 0.7055
F ×4 at 0.6467 0.4405 0.6674
F ×4 at 0.5034 0.2329 0.5035
F ×4 at 0.4786 0.6923 0.6873
Volume 259.3 Å³ per formula unit, formation energy -22.66 eV per formula unit

### SiO2
Space group I-4m2 (No. 119), 168 atoms in the conventional cell
Cell: a = 13.572 Å, c = 21.589 Å
Si ×16 at 0.1130 0.6098 0.6349
Si ×16 at 0.1147 0.8870 0.6882
Si ×16 at 0.8866 0.7959 0.5586
Si ×8 at 0.2949 0.7949 0.2500
O ×16 at 0.1358 0.6843 0.5791
O ×16 at 0.1826 0.6319 0.6932
O ×8 at 0.0000 0.3772 0.6570
O ×8 at 0.1321 0.5000 0.6105
O ×8 at 0.0000 0.1920 0.5387
O ×16 at 0.1366 0.8695 0.6155
O ×8 at 0.1807 0.1807 0.5000
O ×16 at 0.1859 0.8174 0.7289
O ×8 at 0.0000 0.1386 0.7021
O ×8 at 0.1372 0.0000 0.7052
Volume 71.0 Å³ per formula unit, formation energy -9.43 eV per formula unit

### Ca8Mn7TiO22
Space group P1 (No. 1), 38 atoms in the conventional cell
Cell: a = 7.470 Å, b = 7.489 Å, c = 7.579 Å, α = 89.99 °, β = 89.91 °, γ = 89.32 °
Ca ×1 at 0.7331 0.7267 0.2510
Ca ×1 at 0.7496 0.7632 0.7406
Ca ×1 at 0.7227 0.2395 0.2511
Ca ×1 at 0.7642 0.2699 0.7477
Ca ×1 at 0.2233 0.7336 0.2528
Ca ×1 at 0.2865 0.7536 0.7460
Ca ×1 at 0.2385 0.2303 0.2524
Ca ×1 at 0.2632 0.2822 0.7490
Ti ×1 at 0.0053 0.9926 0.9759
Mn ×1 at 0.9995 0.0001 0.5031
Mn ×1 at 0.9968 0.5025 0.0071
Mn ×1 at 0.9967 0.5028 0.4957
Mn ×1 at 0.4988 0.0047 0.0060
Mn ×1 at 0.4967 0.0048 0.4940
Mn ×1 at 0.5002 0.5009 0.9965
Mn ×1 at 0.4997 0.4994 0.5029
O ×1 at 0.0353 0.9406 0.7544
O ×1 at 0.0411 0.4686 0.2510
O ×1 at 0.9583 0.5278 0.7526
O ×1 at 0.5491 0.9775 0.2497
O ×1 at 0.4550 0.0276 0.7508
O ×1 at 0.5262 0.4672 0.7498
O ×1 at 0.7503 0.0418 0.9755
O ×1 at 0.7489 0.0425 0.5301
O ×1 at 0.7461 0.4700 0.0514
O ×1 at 0.7462 0.4694 0.4522
O ×1 at 0.2465 0.9720 0.0545
O ×1 at 0.2452 0.9708 0.4460
O ×1 at 0.2475 0.5447 0.9793
O ×1 at 0.2477 0.5421 0.5206
O ×1 at 0.9636 0.7563 0.0551
O ×1 at 0.9598 0.7556 0.4515
O ×1 at 0.0326 0.2501 0.9789
O ×1 at 0.0345 0.2501 0.5289
O ×1 at 0.5349 0.7537 0.9792
O ×1 at 0.5313 0.7523 0.5159
O ×1 at 0.4622 0.2566 0.0473
O ×1 at 0.4629 0.2560 0.4534
Volume 424.0 Å³ per formula unit, formation energy -100.74 eV per formula unit

### PmCl3
Space group P6_3/mmc (No. 194), 8 atoms in the conventional cell
Cell: a = 8.956 Å, c = 3.750 Å
Pm ×2 at 0.6667 0.3333 0.2500
Cl ×6 at 0.7940 0.2060 0.7500
Volume 130.3 Å³ per formula unit, formation energy -10.06 eV per formula unit

### DyTaRu2
Space group Fm-3m (No. 225), 16 atoms in the conventional cell
Cell: a = 6.484 Å
Dy ×4 at 0.0000 0.5000 0.5000
Ta ×4 at 0.5000 0.5000 0.5000
Ru ×8 at 0.2500 0.2500 0.7500
Volume 68.2 Å³ per formula unit, formation energy -1.46 eV per formula unit
Same arrangement of atoms: PmPd2In, CaTmRh2, TmRh2Tl

### NaVPO5
Space group Pnma (No. 62), 32 atoms in the conventional cell
Cell: a = 7.476 Å, b = 6.357 Å, c = 7.605 Å
Na ×4 at 0.5000 0.0000 0.5000
V ×4 at 0.8250 0.2500 0.7126
P ×4 at 0.6234 0.2500 0.1073
O ×4 at 0.5536 0.7500 0.9920
O ×4 at 0.6107 0.2500 0.6723
O ×4 at 0.7166 0.7500 0.4783
O ×8 at 0.6351 0.0570 0.2288
Volume 90.4 Å³ per formula unit, formation energy -20.46 eV per formula unit